Mg2Sm3GS8 in R-3m (No. 166): G = Cr, Mo and W (computed, from a machine-learned potential, ±0.03 eV per atom)

compound,a (Å),c (Å),volume per formula unit (Å³),G–S distance (Å),formation energy (eV per formula unit)
Mg2Sm3CrS8,7.815,18.765,330.9,2.52,−25.46
Mg2Sm3MoS8,7.865,18.689,333.7,2.57,−24.54
Mg2Sm3WS8,7.857,18.646,332.3,2.55,−23.68

* * *

Crystal structures of SmVSb3 (±3 kJ/mol)

A) Pbcm, 118.1 Å³ per formula unit, relative energy 113.6 kJ/mol; a = 10.746 Å, b = 7.345 Å, c = 5.983 Å
   Sm (0.850, 0.911, 0.250): 8 Sb at 2.98–3.26 Å, 2 V at 3.68 Å, 6 Sm at 3.82–4.88 Å
   V (0.360, 0.750, 0.500): 7 Sb at 2.80–3.01 Å, 2 V at 2.99 Å, 2 Sm at 3.68 Å
   Sb (0.087, 0.750, 0.000): 1 V at 2.93 Å, 4 Sm at 2.98–3.18 Å, 4 Sb at 2.99–3.24 Å
   Sb (0.734, 0.542, 0.250): 2 V at 2.80 Å, 3 Sm at 2.99–3.26 Å, 4 Sb at 3.24–3.31 Å
   Sb (0.562, 0.914, 0.250): 4 V at 2.90–3.01 Å, 1 Sm at 3.10 Å, 2 Sb at 3.30 Å
B) P2_1/c, 116.3 Å³ per formula unit, relative energy 71.2 kJ/mol; a = 7.941 Å, b = 5.619 Å, c = 10.517 Å, β = 97.4 °
   Sm (0.164, 1.000, 0.759): 10 Sb at 3.10–3.56 Å, 3 V at 3.36–4.02 Å, 2 Sm at 3.82 Å
   V (0.438, 0.288, 0.069): 7 Sb at 2.66–3.14 Å, 2 V at 3.02–3.73 Å, 3 Sm at 3.36–4.02 Å
   Sb (0.803, 0.040, 0.570): 2 V at 2.66–3.05 Å, 4 Sm at 3.13–3.52 Å, 2 Sb at 3.18–3.33 Å
   Sb (0.483, 0.737, 0.669): 4 V at 2.68–3.14 Å, 4 Sb at 2.91–3.33 Å, 2 Sm at 3.10–3.18 Å
   Sb (0.160, 0.496, 0.597): 1 V at 2.77 Å, 3 Sb at 2.91–3.18 Å, 4 Sm at 3.15–3.56 Å
C) Pbcm, 118.6 Å³ per formula unit, relative energy 0.0 kJ/mol; a = 12.861 Å, b = 6.188 Å, c = 5.961 Å
   Sm (0.188, 0.003, 0.250): 9 Sb at 3.19–3.34 Å, 2 V at 3.52 Å, 4 Sm at 4.27–4.33 Å
   V (0.596, 0.250, 0.000): 6 Sb at 2.70–2.73 Å, 2 V at 2.98 Å, 2 Sm at 3.52 Å
   Sb (0.998, 0.250, 0.000): 4 Sb at 2.98–3.09 Å, 4 Sm at 3.23 Å
   Sb (0.432, 0.110, 0.250): 4 V at 2.70–2.72 Å, 1 Sb at 3.11 Å, 1 Sm at 3.20 Å
   Sb (0.276, 0.495, 0.250): 2 V at 2.73 Å, 1 Sb at 3.11 Å, 4 Sm at 3.19–3.34 Å

* * *

Crystal structures of Sr2SmSbO6 (±6 kJ/mol)

1) Fm-3m, 146.7 Å³ per formula unit, energy above the lowest 68.9 kJ/mol; a = 8.372 Å
   Sr (0.750, 0.250, 0.250): 12 O at 2.96 Å
   Sm (0.500, 0.000, 0.500): 6 O at 2.23 Å
   Sb (0.000, 0.000, 0.500): 6 O at 1.96 Å
   O (0.734, 0.000, 0.000): 1 Sb at 1.96 Å, 1 Sm at 2.23 Å, 4 Sr at 2.96 Å
2) Pn-3, 144.1 Å³ per formula unit, energy above the lowest 24.6 kJ/mol; a = 8.322 Å; origin choice 2
   Sr (0.250, 0.250, 0.250): 12 O at 2.94 Å
   Sr (0.750, 0.750, 0.250): 12 O at 2.54–3.35 Å
   Sm (0.000, 0.000, 0.000): 6 O at 2.26 Å
   Sb (0.500, 0.500, 0.500): 6 O at 1.98 Å
   O (0.968, 0.038, 0.268): 1 Sb at 1.98 Å, 1 Sm at 2.26 Å, 4 Sr at 2.54–3.35 Å
3) P2_1/c, 142.6 Å³ per formula unit, energy above the lowest 0.0 kJ/mol; a = 5.827 Å, b = 5.912 Å, c = 10.100 Å, β = 124.9 °
   Sr (0.240, 0.039, 0.250): 9 O at 2.52–3.37 Å
   Sm (0.500, 0.000, 0.000): 6 O at 2.28 Å
   Sb (0.000, 0.500, 0.000): 6 O at 1.98 Å
   O (0.315, 0.474, 0.231): 1 Sb at 1.98 Å, 1 Sm at 2.28 Å, 3 Sr at 2.52–3.37 Å
   O (0.142, 0.273, 0.453): 1 Sb at 1.99 Å, 1 Sm at 2.29 Å, 3 Sr at 2.53–2.93 Å
   O (0.770, 0.307, 0.042): 1 Sb at 1.98 Å, 1 Sm at 2.28 Å, 3 Sr at 2.54–2.94 Å